Relaxed crystal structures (calculated, machine-learned potential, ±0.05 eV/atom)

ScMn6Ge6
Space group P6/mmm (No. 191), 13 atoms in the conventional cell
Cell: a = 5.128 Å, c = 8.071 Å
Sc ×1 at 0.0000 0.0000 0.5000
Mn ×6 at 0.5000 0.5000 0.2507
Ge ×2 at 0.0000 0.0000 0.8401
Ge ×2 at 0.3333 0.6667 0.5000
Ge ×2 at 0.3333 0.6667 0.0000
Volume 183.8 Å³ per formula unit, formation energy -0.327 eV/atom

Sc2MnGe
Space group F-43m (No. 216), 16 atoms in the conventional cell
Cell: a = 6.435 Å
Sc ×4 at 0.7500 0.7500 0.7500
Sc ×4 at 0.0000 0.0000 0.5000
Mn ×4 at 0.2500 0.7500 0.7500
Ge ×4 at 0.5000 0.0000 0.5000
Volume 66.6 Å³ per formula unit, formation energy -0.194 eV/atom

ScMn6Sn4Ge2
Space group P6/mmm (No. 191), 13 atoms in the conventional cell
Cell: a = 5.314 Å, c = 8.605 Å
Sc ×1 at 0.0000 0.0000 0.0000
Mn ×6 at 0.5000 0.0000 0.2326
Sn ×2 at 0.3333 0.6667 0.5000
Sn ×2 at 0.0000 0.0000 0.3300
Ge ×2 at 0.3333 0.6667 0.0000
Volume 210.5 Å³ per formula unit, formation energy -0.275 eV/atom

### Mn10Si3Ge3
Space group P-62m (No. 189), 16 atoms in the conventional cell
Cell: a = 7.047 Å, c = 4.917 Å
Mn ×3 at 0.0000 0.7597 0.5000
Mn ×3 at 0.0000 0.2411 0.0000
Mn ×4 at 0.3333 0.6667 0.7550
Si ×3 at 0.0000 0.6028 0.0000
Ge ×3 at 0.0000 0.3997 0.5000
Volume 211.5 Å³ per formula unit, formation energy -0.247 eV/atom
Same arrangement of atoms: Zr10Ga3Sb3, Hf10Al3Si3, V10Si3Ge3, Tb10Si3Sb3

### YMn2SiGe
Space group I4mm (No. 107), 10 atoms in the conventional cell
Cell: a = 3.913 Å, c = 10.617 Å
Y ×2 at 0.5000 0.5000 0.4978
Mn ×4 at 0.0000 0.5000 0.2534
Si ×2 at 0.0000 0.0000 0.3809
Ge ×2 at 0.5000 0.5000 0.1146
Volume 81.3 Å³ per formula unit, formation energy -0.637 eV/atom
Same arrangement of atoms: DyMn2SiGe, PrMn2SiGe

### SmMn2Ge2
Space group I4/mmm (No. 139), 10 atoms in the conventional cell
Cell: a = 4.013 Å, c = 10.874 Å
Sm ×2 at 0.0000 0.0000 0.0000
Mn ×4 at 0.5000 0.0000 0.7500
Ge ×4 at 0.0000 0.0000 0.6169
Volume 87.6 Å³ per formula unit, formation energy -0.606 eV/atom
Same arrangement of atoms: YbZn2Ga2, YbAg2Si2, NdAl2Ga2, Mg2EuGa2

### SmMn6Ge6
Space group P6/mmm (No. 191), 13 atoms in the conventional cell
Cell: a = 5.202 Å, c = 8.155 Å
Sm ×1 at 0.0000 0.0000 0.0000
Mn ×6 at 0.5000 0.5000 0.7484
Ge ×2 at 0.6667 0.3333 0.0000
Ge ×2 at 0.6667 0.3333 0.5000
Ge ×2 at 0.0000 0.0000 0.6530
Volume 191.1 Å³ per formula unit, formation energy -0.329 eV/atom
Same arrangement of atoms: YCr6Ge6, MgMn6Ge6, ErMn6Ge6, HfMn6Ge6

### SmMnGe2
Space group Cmcm (No. 63), 16 atoms in the conventional cell
Cell: a = 4.338 Å, b = 16.285 Å, c = 4.427 Å
Sm ×4 at 0.0000 0.6056 0.2500
Mn ×4 at 0.0000 0.8125 0.2500
Ge ×4 at 0.0000 0.9590 0.2500
Ge ×4 at 0.5000 0.7464 0.2500
Volume 78.2 Å³ per formula unit, formation energy -0.532 eV/atom

### SmMn6Sn4Ge2
Space group P6/mmm (No. 191), 13 atoms in the conventional cell
Cell: a = 5.377 Å, c = 8.718 Å
Sm ×1 at 0.0000 0.0000 0.0000
Mn ×6 at 0.5000 0.0000 0.2341
Sn ×2 at 0.3333 0.6667 0.5000
Sn ×2 at 0.0000 0.0000 0.3374
Ge ×2 at 0.3333 0.6667 0.0000
Volume 218.3 Å³ per formula unit, formation energy -0.296 eV/atom
Same arrangement of atoms: TbFe6Sn4Ge2, TmMn6Ga2Sn4, TbMn6Sn4Ge2, TmMn6Sn4Ge2